Median bond lengths in relaxed crystals (computed)

- Li(I)–O: neighbours 4, average length, median 1.97 Å, average length, middle 80% 1.93–2.06 Å, crystals 161, example Li3PO4
- Na(I)–O: neighbours 4, average length, median 2.36 Å, average length, middle 80% 2.26–2.45 Å, crystals 87, example Rb14Na3Al17Si31O96
- K(I)–O: neighbours 4, average length, median 2.69 Å, average length, middle 80% 2.64–2.76 Å, crystals 17, example K2Na5Al7Si5O24
- Rb(I)–O: neighbours 4, average length, median 2.85 Å, average length, middle 80% 2.78–2.90 Å, crystals 15, example Rb2O
- Cs(I)–O: neighbours 4, average length, median 3.00 Å, average length, middle 80% 2.98–3.02 Å, crystals 10, example Cs5YO4

| bond | neighbours | average length, median (Å) | average length, middle 80% (Å) | crystals | example |
| --- | --- | --- | --- | --- | --- |
| Li(I)–O | 6 | 2.17 | 2.06–2.26 | 34 | Li2HfO3 |
| Na(I)–O | 6 | 2.47 | 2.37–2.54 | 355 | Na4CaZrSiP2O12 |
| K(I)–O | 6 | 2.73 | 2.28–2.87 | 54 | KMg30AlO32 |
| Rb(I)–O | 6 | 2.91 | 2.32–3.03 | 17 | RbLuO2 |
| Cs(I)–O | 6 | 3.08 | 3.04–3.32 | 5 | CsGdO2 |

| bond | neighbours | average length, median (Å) | average length, middle 80% (Å) | crystals | example |
| --- | --- | --- | --- | --- | --- |
| Na(I)–O | 8 | 2.55 | 2.51–2.63 | 59 | Na5Zr4Si3P3O24 |
| K(I)–O | 8 | 2.88 | 2.77–2.95 | 15 | KGdP4O12 |
| Rb(I)–O | 8 | 3.00 | 2.90–3.13 | 7 | RbPO3 |